Crystal structures (computed, ±1.2 kcal/mol per atom)

### Mo3Re2C
Space group P4_132 (No. 213), 24 atoms in the conventional cell
Cell: a = 6.881 Å
Re ×8 at 0.1827 0.8173 0.3173; neighbours 3 Re at 2.56 Å, 9 Mo at 2.83–2.93 Å
Mo ×12 at 0.7948 0.9552 0.3750; neighbours 2 C at 2.15 Å, 6 Re at 2.83–2.93 Å, 8 Mo at 2.86–3.55 Å
C ×4 at 0.8750 0.1250 0.6250; neighbours 6 Mo at 2.15 Å
Volume 81.5 Å³ per formula unit, formation energy -3 kcal/mol
Same arrangement of atoms: Nb3Al2C, W3Re2C, Ta3Al2C, Mo3Al2C

### K2VO2F3
Space group Pnma (No. 62), 32 atoms in the conventional cell
Cell: a = 7.275 Å, b = 5.571 Å, c = 11.340 Å
K ×4 at 0.9739 0.7500 0.2850; neighbours 6 F at 2.58–2.81 Å, 4 O at 2.88–2.90 Å
K ×4 at 0.6908 0.7500 0.5931; neighbours 6 F at 2.66–2.85 Å, 4 O at 2.77–2.96 Å
V ×4 at 0.7020 0.7500 0.9311; neighbours 2 O at 1.63 Å, 4 F at 1.88–2.17 Å
O ×8 at 0.3254 0.5206 0.6111; neighbours 1 V at 1.63 Å, 4 K at 2.77–2.96 Å
F ×4 at 0.9658 0.2500 0.3047; neighbours 1 V at 1.88 Å, 4 K at 2.66–2.80 Å
F ×4 at 0.5000 0.5000 0.0000; neighbours 2 V at 2.17 Å, 4 K at 2.81–2.85 Å
F ×4 at 0.7261 0.2500 0.5931; neighbours 1 V at 1.91 Å, 4 K at 2.58–2.80 Å
Volume 114.9 Å³ per formula unit, formation energy -525 kcal/mol